Ternary sulfides from In2S3 and sulfides of the 3d metals (calculated, from a machine-learned potential, ±15 kJ/mol)

| element | reaction | energy per formula unit of product (kJ/mol) |
| --- | --- | --- |
| Mn | MnS + In2S3 -> MnIn2S4 | -15 |
| Fe | FeS + In2S3 -> In2FeS4 | -4 |
| Co | CoS + In2S3 -> CoIn2S4 | 4 |
| Ni | NiS + In2S3 -> NiIn2S4 | -3 |
| Zn | ZnS + In2S3 -> ZnIn2S4 | -5 |


Ternary sulfides from BaS and sulfides of group 13 (±4 kcal/mol)

element  reaction               reaction energy per formula unit formed (kcal/mol)  change in volume (%)
B        B2S3 + BaS = BaB2S4    -13                                                 1.8
Al       Al2S3 + BaS = BaAl2S4  -21                                                 7.0
Ga       Ga2S3 + BaS = BaGa2S4  -20                                                 -1.3
In       In2S3 + BaS = BaIn2S4  -16                                                 6.0


Ternary oxides from Nb2O5 and oxides of the alkaline earth metals (±0.2 eV)

element  reaction                  energy per formula unit of product (eV)  change in volume (%)
Mg       4 MgO + Nb2O5 → Mg4Nb2O9  -0.86                                    2.3
Ca       4 CaO + Nb2O5 → Ca4Nb2O9  -2.71                                    -1.5
Sr       4 SrO + Nb2O5 → Sr4Nb2O9  -3.80                                    -3.7
Ba       4 BaO + Nb2O5 → Ba4Nb2O9  -4.87                                    4.2


Ternary oxides from Nb2O5 and oxides of the alkaline earth metals (±3 kcal/mol)

element: Mg, Ca, Sr, Ba
reaction: MgO + Nb2O5 → MgNb2O6, CaO + Nb2O5 → CaNb2O6, SrO + Nb2O5 → SrNb2O6, BaO + Nb2O5 → BaNb2O6
energy per formula unit of product (kcal/mol): -16, -35, -46, -54
change in volume (%): -0.4, 0.8, 0.7, -1.0


Ternary oxides from Nb2O5 and oxides of the 3d metals

| element | reaction | energy per formula unit of product (kcal/mol) | change in volume (%) |
| --- | --- | --- | --- |
| Mn | MnO + Nb2O5 -> MnNb2O6 | -19 | 0.3 |
| Co | CoO + Nb2O5 -> CoNb2O6 | -14 | -5.2 |
| Ni | NiO + Nb2O5 -> NiNb2O6 | -11 | -1.7 |
| Cu | CuO + Nb2O5 -> CuNb2O6 | -4 | -3.0 |
| Zn | ZnO + Nb2O5 -> ZnNb2O6 | -9 | -4.9 |


Ternary sulfides from BaS and sulfides of group 12 (±13 kJ/mol)

{"element": "Zn", "reaction": "ZnS + 2 BaS ⟶ Ba2ZnS3", "reaction energy per formula unit formed (kJ/mol)": "-10"}
{"element": "Cd", "reaction": "CdS + 2 BaS ⟶ Ba2CdS3", "reaction energy per formula unit formed (kJ/mol)": "-17"}
{"element": "Hg", "reaction": "HgS + 2 BaS ⟶ Ba2HgS3", "reaction energy per formula unit formed (kJ/mol)": "-27"}